## Relaxed crystal structure (computed, from a machine-learned potential, ±0.03 eV/atom)

### CaSn2O4
Space group Cm (No. 8), 28 atoms in the conventional cell
Cell: a = 11.341 Å, b = 6.381 Å, c = 7.385 Å, β = 123.94 °
Ca ×2 at 0.0112 0.0000 0.0301; neighbours 4 O at 2.24–2.85 Å
Ca ×2 at 0.1273 0.5000 0.3825; neighbours 6 O at 2.26–2.36 Å
Sn ×2 at 0.2387 0.0000 0.7139; neighbours 3 O at 2.04–2.18 Å
Sn ×4 at 0.8786 0.7486 0.3857; neighbours 6 O at 2.03–2.19 Å
Sn ×2 at 0.1449 0.5000 0.9386; neighbours 3 O at 2.11–2.15 Å
O ×4 at 0.0931 0.7677 0.5487; neighbours 2 Sn at 2.03 Å, 1 Ca at 2.26 Å
O ×2 at 0.8897 0.5000 0.2249; neighbours 2 Sn at 2.03 Å, 1 Ca at 2.26 Å
O ×2 at 0.8343 0.5000 0.5271; neighbours 3 Sn at 2.11–2.18 Å
O ×2 at 0.8704 0.0000 0.1764; neighbours 3 Sn at 2.15–2.19 Å, 1 Ca at 2.38 Å
O ×4 at 0.6587 0.2252 0.1595; neighbours 2 Sn at 2.09–2.11 Å, 2 Ca at 2.24–2.36 Å
O ×2 at 0.8751 0.0000 0.5686; neighbours 2 Sn at 2.11 Å, 2 Ca at 2.34–2.85 Å
Volume 110.8 Å³ per formula unit, formation energy -2.111 eV/atom